Relaxed crystal structures (calculated, machine-learned potential, ±5 kJ/mol per atom)

Pd3N2
Space group P4/mmm (No. 123), 5 atoms in the conventional cell
Cell: a = 2.913 Å, c = 7.126 Å
Pd ×2 at 0.5000 0.5000 0.3148; neighbours 4 N at 2.07 Å
Pd ×1 at 0.0000 0.0000 0.0000; neighbours 2 N at 1.99 Å
N ×2 at 0.0000 0.0000 0.7205; neighbours 5 Pd at 1.99–2.07 Å
Volume 60.5 Å³ per formula unit, formation energy 359 kJ/mol

PdN
Space group Fm-3m (No. 225), 8 atoms in the conventional cell
Cell: a = 4.368 Å
Pd ×4 at 0.5000 0.0000 0.0000; neighbours 6 N at 2.18 Å
N ×4 at 0.5000 0.0000 0.5000; neighbours 6 Pd at 2.18 Å
Volume 20.8 Å³ per formula unit, formation energy 231 kJ/mol

PdN
Space group P6_3mc (No. 186), 4 atoms in the conventional cell
Cell: a = 2.955 Å, c = 6.490 Å
Pd ×2 at 0.6667 0.3333 0.9817; neighbours 4 N at 2.01–2.18 Å
N ×2 at 0.6667 0.3333 0.6463; neighbours 4 Pd at 2.01–2.18 Å
Volume 24.5 Å³ per formula unit, formation energy 246 kJ/mol

Pd3N
Space group I4mm (No. 107), 8 atoms in the conventional cell
Cell: a = 3.974 Å, c = 7.915 Å
Pd ×2 at 0.0000 0.0000 0.4419; neighbours 1 N at 1.94 Å
Pd ×4 at 0.5000 0.0000 0.1804; neighbours 2 N at 1.99 Å
N ×2 at 0.0000 0.0000 0.1974; neighbours 5 Pd at 1.94–1.99 Å
Volume 62.5 Å³ per formula unit, formation energy 219 kJ/mol


Relaxed crystal structure (±0.05 eV/atom)

### Pd3N
Space group P6_322 (No. 182), 8 atoms in the conventional cell
Cell: a = 5.016 Å, c = 4.747 Å
Pd ×6 at 0.3309 0.0000 0.5000; neighbours 2 N at 2.06 Å
N ×2 at 0.6667 0.3333 0.2500; neighbours 6 Pd at 2.06 Å
Volume 51.7 Å³ per formula unit, formation energy 0.366 eV/atom